Relaxed crystal structures (calculated, ±5 kJ/mol per atom)

Nb5H50C12N3O21
Space group P-1 (No. 2), 182 atoms in the conventional cell
Cell: a = 10.928 Å, b = 12.139 Å, c = 13.250 Å, α = 85.51 °, β = 68.81 °, γ = 86.75 °
Nb: neighbours 6 O at 1.74–2.54 Å
H: neighbours 0 to 1 O at 0.97 Å, 0 to 1 C at 1.08 Å
C: neighbours 3 H at 1.08 Å, 1 N at 1.49 Å
N: neighbours 4 C at 1.49 Å
O: neighbours 0 to 6 Nb at 1.74–2.54 Å, 0 to 2 H at 0.97 Å
Volume 816.5 Å³ per formula unit, formation energy -8151 kJ/mol

---

HfPt
Space group Cmcm (No. 63), 8 atoms in the conventional cell
Cell: a = 3.324 Å, b = 10.241 Å, c = 4.298 Å
Hf ×4 at 0.0000 0.6428 0.7500; neighbours 7 Pt at 2.73–2.91 Å, 10 Hf at 3.32–4.30 Å
Pt ×4 at 0.0000 0.9097 0.7500; neighbours 7 Hf at 2.73–2.91 Å, 4 Pt at 2.84–3.32 Å
Volume 36.6 Å³ per formula unit, formation energy -221 kJ/mol